Relaxed crystal structures (calculated, ±0.05 eV/atom)

Cs2VP2O8
Space group Pnma (No. 62), 52 atoms in the conventional cell
Cell: a = 13.043 Å, b = 7.232 Å, c = 9.540 Å
Cs ×4 at 0.3977 0.7500 0.9195; neighbours 11 O at 3.02–4.00 Å
Cs ×4 at 0.1006 0.7500 0.1311; neighbours 12 O at 2.99–3.95 Å
V ×4 at 0.2894 0.7500 0.4848; neighbours 5 O at 1.60–1.97 Å
P ×8 at 0.1563 0.5465 0.7315; neighbours 4 O at 1.48–1.62 Å
O ×4 at 0.4039 0.7500 0.5437; neighbours 1 V at 1.60 Å, 4 Cs at 3.06–3.71 Å
O ×8 at 0.2207 0.4353 0.8345; neighbours 1 P at 1.52 Å, 1 V at 1.97 Å, 3 Cs at 3.32–3.95 Å
O ×8 at 0.0489 0.4848 0.7109; neighbours 1 P at 1.48 Å, 3 Cs at 2.99–3.33 Å
O ×8 at 0.2159 0.5624 0.5935; neighbours 1 P at 1.53 Å, 1 V at 1.96 Å, 2 Cs at 3.17–3.31 Å
O ×4 at 0.1584 0.7500 0.8017; neighbours 2 P at 1.62 Å, 3 Cs at 3.23–4.00 Å
Volume 225.0 Å³ per formula unit, formation energy -2.614 eV/atom

---

Hf2MoPt
Space group Fm-3m (No. 225), 16 atoms in the conventional cell
Cell: a = 6.550 Å
Hf ×8 at 0.7500 0.7500 0.7500; neighbours 4 Mo at 2.84 Å, 4 Pt at 2.84 Å, 6 Hf at 3.27 Å
Mo ×4 at 0.0000 0.0000 0.0000; neighbours 8 Hf at 2.84 Å, 6 Pt at 3.27 Å
Pt ×4 at 0.5000 0.0000 0.0000; neighbours 8 Hf at 2.84 Å, 6 Mo at 3.27 Å
Volume 70.2 Å³ per formula unit, formation energy -0.631 eV/atom
Same arrangement of atoms: MnAu2Zn, LiRh2Ga, Ni2CuSb, Ti2CoRh